Crystal structures (calculated, ±0.7 kcal/mol per atom)

Ba2MgCu3YS7
Space group Pm (No. 6), 14 atoms in the conventional cell
Cell: a = 4.869 Å, b = 4.068 Å, c = 16.372 Å, β = 94.80 °
Ba ×1 at 0.5237 0.5000 0.8443; neighbours 8 S at 3.13–3.20 Å
Ba ×1 at 0.6045 0.5000 0.1327; neighbours 7 S at 3.09–3.27 Å
Y ×1 at 0.4488 0.5000 0.5775; neighbours 6 S at 2.59–2.77 Å
Mg ×1 at 0.8888 0.0000 0.4109; neighbours 4 S at 2.53–2.66 Å
Cu ×1 at 0.0630 0.0000 0.9902; neighbours 4 S at 2.26–2.44 Å
Cu ×1 at 0.9837 0.0000 0.7021; neighbours 5 S at 2.33–2.44 Å
Cu ×1 at 0.0184 0.0000 0.2608; neighbours 3 S at 2.24–2.34 Å
S ×1 at 0.9641 0.5000 0.6320; neighbours 2 Cu at 2.33 Å, 2 Y at 2.59 Å
S ×1 at 0.9000 0.5000 0.3195; neighbours 2 Cu at 2.34 Å, 2 Mg at 2.53 Å, 1 Ba at 3.27 Å
S ×1 at 0.0256 0.0000 0.8515; neighbours 2 Cu at 2.26–2.44 Å, 4 Ba at 3.17 Å
S ×1 at 0.1157 0.0000 0.1293; neighbours 2 Cu at 2.24–2.27 Å, 4 Ba at 3.13–3.22 Å
S ×1 at 0.5650 0.0000 0.9900; neighbours 2 Cu at 2.42–2.44 Å, 4 Ba at 3.09–3.13 Å
S ×1 at 0.4812 0.0000 0.6930; neighbours 2 Cu at 2.44 Å, 2 Y at 2.77 Å, 2 Ba at 3.20 Å
S ×1 at 0.4175 0.0000 0.4663; neighbours 2 Mg at 2.54–2.66 Å, 2 Y at 2.73 Å
Volume 323.2 Å³ per formula unit, formation energy -436 kcal/mol

---

Tm4Al2O9
Space group P2_1/c (No. 14), 60 atoms in the conventional cell
Cell: a = 7.258 Å, b = 10.326 Å, c = 11.050 Å, β = 108.28 °
Tm ×4 at 0.5231 0.5984 0.3051; neighbours 6 O at 2.18–2.32 Å
Tm ×4 at 0.0235 0.6128 0.2846; neighbours 7 O at 2.22–2.49 Å
Tm ×4 at 0.1590 0.3716 0.0598; neighbours 7 O at 2.24–2.55 Å
Tm ×4 at 0.3387 0.8790 0.4176; neighbours 7 O at 2.21–2.97 Å
Al ×4 at 0.1547 0.8264 0.1127; neighbours 4 O at 1.74 Å
Al ×4 at 0.7159 0.8239 0.1273; neighbours 4 O at 1.72–1.76 Å
O ×4 at 0.5735 0.7344 0.4802; neighbours 1 Al at 1.74 Å, 3 Tm at 2.21–2.55 Å
O ×4 at 0.1364 0.7323 0.4610; neighbours 1 Al at 1.75 Å, 3 Tm at 2.23–2.53 Å
O ×4 at 0.1932 0.9884 0.1561; neighbours 1 Al at 1.74 Å, 3 Tm at 2.27–2.97 Å
O ×4 at 0.4222 0.5066 0.1070; neighbours 4 Tm at 2.26–2.31 Å
O ×4 at 0.2917 0.7420 0.2482; neighbours 1 Al at 1.75 Å, 3 Tm at 2.18–2.49 Å
O ×4 at 0.7310 0.7424 0.2698; neighbours 1 Al at 1.76 Å, 3 Tm at 2.24–2.47 Å
O ×4 at 0.0663 0.2614 0.3837; neighbours 2 Al at 1.75 Å, 2 Tm at 2.30–2.34 Å
O ×4 at 0.2892 0.4885 0.3482; neighbours 1 Al at 1.72 Å, 2 Tm at 2.21–2.24 Å
O ×4 at 0.0636 0.9929 0.3911; neighbours 4 Tm at 2.22–2.26 Å
Volume 196.6 Å³ per formula unit, formation energy -1311 kcal/mol